Crystal structures (computed, ±5 kJ/mol per atom)

### CuNb2Se4
Space group P3m1 (No. 156), 7 atoms in the conventional cell
Cell: a = 3.483 Å, c = 13.234 Å
Nb ×1 at 0.3333 0.6667 0.2664; neighbours 6 Se at 2.59–2.62 Å
Nb ×1 at 0.0000 0.0000 0.7367; neighbours 6 Se at 2.58 Å
Cu ×1 at 0.3333 0.6667 0.0360; neighbours 4 Se at 2.31–2.44 Å
Se ×1 at 0.3333 0.6667 0.6140; neighbours 3 Nb at 2.58 Å
Se ×1 at 0.0000 0.0000 0.3898; neighbours 3 Nb at 2.59 Å
Se ×1 at 0.0000 0.0000 0.1399; neighbours 3 Cu at 2.44 Å, 3 Nb at 2.62 Å
Se ×1 at 0.3333 0.6667 0.8612; neighbours 1 Cu at 2.31 Å, 3 Nb at 2.60 Å
Volume 139.0 Å³ per formula unit, formation energy -579 kJ/mol

### TaNiP
Space group Pnma (No. 62), 12 atoms in the conventional cell
Cell: a = 6.070 Å, b = 3.553 Å, c = 7.094 Å
Ta ×4 at 0.0227 0.2500 0.8341; neighbours 5 P at 2.58–2.61 Å, 6 Ni at 2.75–2.96 Å, 6 Ta at 2.96–3.55 Å
Ni ×4 at 0.1499 0.2500 0.4313; neighbours 4 P at 2.27–2.32 Å, 2 Ni at 2.72 Å, 6 Ta at 2.75–2.96 Å
P ×4 at 0.2811 0.2500 0.1240; neighbours 4 Ni at 2.27–2.32 Å, 5 Ta at 2.58–2.61 Å
Volume 38.2 Å³ per formula unit, formation energy -242 kJ/mol

### K2TiH2Si3O10
Space group P2_12_12_1 (No. 19), 72 atoms in the conventional cell
Cell: a = 7.101 Å, b = 9.839 Å, c = 12.897 Å
K ×4 at 0.1386 0.7904 0.1338; neighbours 9 O at 2.62–3.34 Å
K ×4 at 0.2009 0.9344 0.4225; neighbours 9 O at 2.73–3.19 Å
Ti ×4 at 0.2394 0.4549 0.2107; neighbours 6 O at 1.90–1.99 Å
Si ×4 at 0.0016 0.8179 0.6726; neighbours 4 O at 1.60–1.64 Å
Si ×4 at 0.0862 0.1406 0.1669; neighbours 4 O at 1.60–1.64 Å
Si ×4 at 0.2289 0.5366 0.4536; neighbours 4 O at 1.59–1.64 Å
H ×4 at 0.0296 0.8490 0.8826; neighbours 1 O at 0.98 Å
H ×4 at 0.1671 0.7308 0.9043; neighbours 1 O at 0.98 Å
O ×4 at 0.0057 0.5575 0.2390; neighbours 1 Si at 1.60 Å, 1 Ti at 1.98 Å, 3 K at 2.82–3.26 Å
O ×4 at 0.0137 0.5952 0.4425; neighbours 2 Si at 1.64 Å, 2 K at 2.84–3.34 Å
O ×4 at 0.0486 0.6595 0.6888; neighbours 1 Si at 1.61 Å, 1 Ti at 1.90 Å, 1 K at 3.00 Å
O ×4 at 0.0730 0.3013 0.1870; neighbours 1 Si at 1.61 Å, 1 Ti at 1.94 Å, 2 K at 2.74–2.76 Å
O ×4 at 0.1078 0.3808 0.7297; neighbours 1 Si at 1.60 Å, 1 Ti at 1.96 Å, 1 K at 2.76 Å
O ×4 at 0.1316 0.3336 0.9296; neighbours 2 Si at 1.63 Å, 2 K at 2.89–3.19 Å
O ×4 at 0.1252 0.8188 0.9319; neighbours 2 H at 0.98 Å, 2 K at 2.62–2.73 Å
O ×4 at 0.1942 0.9039 0.6488; neighbours 2 Si at 1.64 Å, 2 K at 2.93–3.24 Å
O ×4 at 0.2246 0.5172 0.0674; neighbours 1 Si at 1.59 Å, 1 Ti at 1.95 Å, 2 K at 2.89–3.13 Å
O ×4 at 0.2445 0.5755 0.8630; neighbours 1 Si at 1.62 Å, 1 Ti at 1.99 Å, 1 K at 3.09 Å
Volume 225.3 Å³ per formula unit, formation energy -4767 kJ/mol